# Polymorphs of CuP4S3Br (calculated, machine-learned potential, ±7 meV/atom)

A) Cmce, 207.3 Å³ per formula unit, energy above the lowest 5 meV/atom
   Cu: 2 P at 2.26 Å, 2 Br at 2.46 Å
   P: 1 to 3 S at 2.08–2.11 Å, 0 to 2 P at 2.21–2.26 Å, 0 to 1 Cu at 2.26 Å
   S: 2 P at 2.08–2.11 Å
   Br: 2 Cu at 2.46 Å

B) P-1, 207.3 Å³ per formula unit, energy above the lowest 0 meV/atom
   Cu: 2 P at 2.24–2.29 Å, 2 Br at 2.42–2.47 Å
   P: 1 to 3 S at 2.08–2.11 Å, 0 to 2 P at 2.21–2.27 Å, 0 to 1 Cu at 2.24–2.29 Å
   S: 2 P at 2.08–2.11 Å
   Br: 2 Cu at 2.42–2.47 Å